# Relaxed crystal structures (computed, machine-learned potential, ±0.05 eV/atom)

### Hf2N2O
Space group P1 (No. 1), 40 atoms in the conventional cell
Cell: a = 8.674 Å, b = 8.692 Å, c = 8.706 Å, α = 109.52 °, β = 109.35 °, γ = 109.40 °
Hf ×1 at 0.5029 0.4916 0.5005
Hf ×1 at 0.2077 0.7487 0.4656
Hf ×1 at 0.4764 0.7191 0.2533
Hf ×1 at 0.9636 0.2135 0.2489
Hf ×1 at 0.2949 0.2485 0.0349
Hf ×1 at 1.0000 0.9983 0.4871
Hf ×1 at 0.7488 0.9733 0.7152
Hf ×1 at 0.5027 0.0026 0.0020
Hf ×1 at 0.9845 0.4944 0.9955
Hf ×1 at 0.2472 0.5302 0.7841
Hf ×1 at 0.2519 0.0322 0.2852
Hf ×1 at 0.7525 0.4717 0.2138
Hf ×1 at 0.7078 0.7519 0.9673
Hf ×1 at 0.5320 0.2860 0.7475
Hf ×1 at 0.0340 0.7810 0.7522
Hf ×1 at 0.7887 0.2511 0.5418
N ×1 at 0.5399 0.5119 0.2717
N ×1 at 0.5048 0.7704 0.0445
N ×1 at 0.4549 0.4921 0.7227
N ×1 at 0.9565 0.7278 0.4745
N ×1 at 0.0161 0.4655 0.2389
N ×1 at 0.7357 0.0098 0.9640
N ×1 at 0.7266 0.9633 0.4567
N ×1 at 0.7641 0.2302 0.7739
N ×1 at 0.9700 0.9548 0.2258
N ×1 at 0.0443 0.2725 0.5316
N ×1 at 0.9932 0.5409 0.7671
N ×1 at 0.2585 0.9874 0.0324
N ×1 at 0.4870 0.2253 0.9543
N ×1 at 0.7755 0.5502 0.0153
N ×1 at 0.2738 0.0293 0.5433
N ×1 at 0.5363 0.2636 0.4817
O ×1 at 0.7706 0.7292 0.7307
O ×1 at 0.4651 0.7419 0.5189
O ×1 at 0.2772 0.7625 0.7271
O ×1 at 0.2302 0.2744 0.2663
O ×1 at 0.2452 0.7705 0.2309
O ×1 at 0.0310 0.0515 0.7808
O ×1 at 0.2220 0.4467 0.9826
O ×1 at 0.7260 0.2343 0.2694
Volume 63.3 Å³ per formula unit, formation energy -2.386 eV/atom

---

### Na7Ga2Zr2Si3P3O24
Space group P1 (No. 1), 123 atoms in the conventional cell
Cell: a = 8.890 Å, b = 8.922 Å, c = 21.681 Å, α = 90.55 °, β = 90.29 °, γ = 119.70 °
Na: neighbours 6 to 8 O at 2.32–3.04 Å
Zr: neighbours 6 O at 1.99–2.19 Å
Ga: neighbours 6 O at 1.86–2.32 Å
Si: neighbours 4 O at 1.60–1.65 Å
P: neighbours 4 O at 1.51–1.55 Å
O: neighbours 0 to 1 P at 1.51–1.55 Å, 0 to 1 Zr at 1.99–2.19 Å, 0 to 3 Na at 2.32–3.04 Å, 0 to 1 Si at 1.60–1.65 Å, 0 to 1 Ga at 1.86–2.32 Å
Volume 497.8 Å³ per formula unit, formation energy -2.797 eV/atom

---

### V3Ga2
Space group P4_132 (No. 213), 20 atoms in the conventional cell
Cell: a = 6.546 Å
V ×12 at 0.7930 0.9570 0.3750
Ga ×8 at 0.1867 0.8133 0.3133
Volume 70.1 Å³ per formula unit, formation energy -0.166 eV/atom
Same arrangement of atoms: Re3Fe2, Nb3Au2

---

### Na5Mn2C2P2O14
Space group P2_1/m (No. 11), 50 atoms in the conventional cell
Cell: a = 8.913 Å, b = 6.539 Å, c = 10.287 Å, β = 90.52 °
Na ×2 at 0.5800 0.2500 0.1174
Na ×4 at 0.7577 0.0055 0.8797
Na ×4 at 0.7295 0.9987 0.3785
Mn ×2 at 0.8581 0.7500 0.6035
Mn ×2 at 0.8587 0.7500 0.1180
P ×2 at 0.9205 0.2500 0.6450
P ×2 at 0.9183 0.2500 0.1573
C ×2 at 0.5828 0.7500 0.6434
C ×2 at 0.5606 0.7500 0.1233
O ×2 at 0.5822 0.2500 0.8829
O ×2 at 0.5574 0.2500 0.3491
O ×2 at 0.6535 0.7500 0.5325
O ×2 at 0.6356 0.7500 0.0152
O ×2 at 0.6696 0.7500 0.7437
O ×2 at 0.6349 0.7500 0.2303
O ×4 at 0.8373 0.0575 0.5965
O ×4 at 0.8198 0.0642 0.1279
O ×2 at 0.9259 0.2500 0.7948
O ×2 at 0.9357 0.7500 0.9178
O ×2 at 0.9545 0.2500 0.3072
O ×2 at 0.9175 0.7500 0.4055
Volume 299.8 Å³ per formula unit, formation energy -2.243 eV/atom

---

### MgMn2P2O8
Space group C2 (No. 5), 26 atoms in the conventional cell
Cell: a = 5.675 Å, b = 9.270 Å, c = 6.292 Å, β = 116.41 °
Mg ×2 at 0.5000 0.6787 0.0000
Mn ×2 at 0.5000 0.0546 0.0000
Mn ×2 at 0.5000 0.3226 0.5000
P ×2 at 0.5000 0.3810 0.0000
P ×2 at 0.5000 0.6345 0.5000
O ×4 at 0.7901 0.0300 0.3313
O ×4 at 0.7725 0.9828 0.8574
O ×4 at 0.4055 0.2738 0.1374
O ×4 at 0.4010 0.7272 0.6461
Volume 148.2 Å³ per formula unit, formation energy -2.583 eV/atom

---

### MgMoW3Te4S4
Space group R3m (No. 160), 39 atoms in the conventional cell
Cell: a = 3.339 Å, c = 115.781 Å
Mg ×3 at 0.6667 0.3333 0.2215
Te ×3 at 0.0000 0.0000 0.3310
Te ×3 at 0.3333 0.6667 0.1129
Te ×3 at 0.3333 0.6667 0.1453
Te ×3 at 0.0000 0.0000 0.2987
Mo ×3 at 0.3333 0.6667 0.1856
W ×3 at 0.6667 0.3333 0.1290
W ×3 at 0.0000 0.0000 0.2580
W ×3 at 0.6667 0.3333 0.3149
S ×3 at 0.6667 0.3333 0.1986
S ×3 at 0.6667 0.3333 0.2450
S ×3 at 0.6667 0.3333 0.2709
S ×3 at 0.6667 0.3333 0.1727
Volume 372.7 Å³ per formula unit, formation energy -0.388 eV/atom